# AInX3 (Fm-3m), formation energy in eV/atom (calculated, machine-learned potential, ±0.03 eV/atom)

| A \ X | F | Cl | Br | I |
| --- | --- | --- | --- | --- |
| K | -2.598 | -1.583 | -1.267 | -0.922 |
| Rb | -2.644 | -1.642 | -1.326 | -0.980 |
| Cs | -2.697 | -1.717 | -1.403 | -1.059 |

# Rb2XACl6 (Fm-3m), formation energy in kJ/mol (±3 kJ/mol per atom)

A \ X,Cu,Ag,Au
Ce,-2031,-2022,
Pr,,-2014,-1832
Nd,-2028,-2019,-1837
Tb,,-2036,-1853
Dy,-2054,-2047,
Er,-2062,-2056,-1873
Lu,-2049,-2044,-1859

# Rb2AXF6 (I4/mmm), formation energy in eV/atom (±0.03 eV/atom)

| A \ X | Nb | Ru | Pd |
| --- | --- | --- | --- |
| Li | -3.034 | -2.613 | -2.437 |
| Na | -3.020 | -2.605 | -2.424 |
| K |  | -2.567 | -2.387 |

# ATlX3 (Fm-3m), formation energy in eV per formula unit (±0.03 eV per atom)

| A \ X | F | Cl | Br | I |
| --- | --- | --- | --- | --- |
| K | -11.25 | -6.90 | -5.51 | -4.03 |
| Rb | -11.52 | -7.20 |  | -4.32 |
| Cs | -11.84 | -7.58 | -6.20 | -4.72 |